## Crystal structures (computed, from a machine-learned potential, ±0.07 eV per atom)

### U2OsC2
Space group I4/mmm (No. 139), 10 atoms in the conventional cell
Cell: a = 3.433 Å, c = 12.538 Å
U ×4 at 0.5000 0.5000 0.1459; neighbours 5 C at 2.31–2.45 Å, 4 Os at 3.04 Å, 13 U at 3.43–4.85 Å
Os ×2 at 0.5000 0.5000 0.5000; neighbours 2 C at 2.13 Å, 8 U at 3.04 Å, 4 Os at 3.43 Å
C ×4 at 0.5000 0.5000 0.3298; neighbours 1 Os at 2.13 Å, 5 U at 2.31–2.45 Å
Volume 73.9 Å³ per formula unit, formation energy -1.83 eV per formula unit

### HoPtGe
Space group Pnma (No. 62), 12 atoms in the conventional cell
Cell: a = 6.912 Å, b = 4.326 Å, c = 7.493 Å
Ho ×4 at 0.9968 0.2500 0.7951; neighbours 6 Pt at 2.96–3.19 Å, 6 Ge at 2.98–3.15 Å, 6 Ho at 3.52–4.33 Å
Ge ×4 at 0.3098 0.2500 0.0883; neighbours 4 Pt at 2.52–2.74 Å, 6 Ho at 2.98–3.15 Å
Pt ×4 at 0.7055 0.2500 0.0841; neighbours 4 Ge at 2.52–2.74 Å, 6 Ho at 2.96–3.19 Å
Volume 56.0 Å³ per formula unit, formation energy -3.64 eV per formula unit